Crystal structures (computed, machine-learned potential, ±0.07 eV/atom)

### PaPt2In
Space group Fm-3m (No. 225), 16 atoms in the conventional cell
Cell: a = 6.789 Å
Pa ×4 at 0.5000 0.5000 0.5000; neighbours 8 Pt at 2.94 Å, 6 In at 3.39 Å, 12 Pa at 4.80 Å
In ×4 at 0.5000 0.0000 0.5000; neighbours 8 Pt at 2.94 Å, 6 Pa at 3.39 Å
Pt ×8 at 0.2500 0.2500 0.7500; neighbours 4 In at 2.94 Å, 4 Pa at 2.94 Å, 6 Pt at 3.39 Å
Volume 78.2 Å³ per formula unit, formation energy -0.816 eV/atom
Same arrangement of atoms: ErCu2In, HoPt2Cd, YRh2In, PmPd2Bi

### PaRu2In
Space group Fm-3m (No. 225), 16 atoms in the conventional cell
Cell: a = 6.618 Å
Pa ×4 at 0.0000 0.0000 0.0000; neighbours 8 Ru at 2.87 Å, 6 In at 3.31 Å, 12 Pa at 4.68 Å
In ×4 at 0.0000 0.5000 0.0000; neighbours 8 Ru at 2.87 Å, 6 Pa at 3.31 Å
Ru ×8 at 0.2500 0.7500 0.7500; neighbours 4 In at 2.87 Å, 4 Pa at 2.87 Å, 6 Ru at 3.31 Å
Volume 72.5 Å³ per formula unit, formation energy -0.471 eV/atom
Same arrangement of atoms: MgTmPt2, TmTaRu2, TbRh2Sn

### PaTc2In
Space group Fm-3m (No. 225), 16 atoms in the conventional cell
Cell: a = 6.629 Å
Pa ×4 at 0.5000 0.0000 0.5000; neighbours 8 Tc at 2.87 Å, 6 In at 3.31 Å, 12 Pa at 4.69 Å
In ×4 at 0.0000 0.0000 0.5000; neighbours 8 Tc at 2.87 Å, 6 Pa at 3.31 Å
Tc ×8 at 0.2500 0.7500 0.7500; neighbours 4 Pa at 2.87 Å, 4 In at 2.87 Å, 6 Tc at 3.31 Å
Volume 72.8 Å³ per formula unit, formation energy -0.192 eV/atom
Same arrangement of atoms: PaTiTc2, TmHfOs2, PaRu2Sn, YbDyRh2

### In3Pb
Space group P6_3/mmc (No. 194), 8 atoms in the conventional cell
Cell: a = 6.699 Å, c = 5.501 Å
In ×6 at 0.3302 0.1651 0.7500; neighbours 8 In at 3.32–3.38 Å, 4 Pb at 3.35–3.37 Å
Pb ×2 at 0.6667 0.3333 0.2500; neighbours 12 In at 3.35–3.37 Å
Volume 106.9 Å³ per formula unit, formation energy 0.026 eV/atom
Same arrangement of atoms: ErPu3, Pd3Ga, Li3Ni, Na3Au

### In4Pb
Space group C2/m (No. 12), 10 atoms in the conventional cell
Cell: a = 5.798 Å, b = 3.364 Å, c = 13.671 Å, β = 97.78 °
In ×4 at 0.5990 0.0000 0.2926; neighbours 9 In at 3.27–3.36 Å, 3 Pb at 3.41 Å
In ×4 at 0.2003 0.0000 0.0973; neighbours 12 In at 3.26–3.36 Å
Pb ×2 at 0.5000 0.5000 0.5000; neighbours 6 Pb at 3.35 Å, 6 In at 3.41 Å
Volume 132.1 Å³ per formula unit, formation energy 0.010 eV/atom

### In3Pb
Space group Fm-3m (No. 225), 16 atoms in the conventional cell
Cell: a = 7.549 Å
In ×8 at 0.2500 0.2500 0.2500; neighbours 4 Pb at 3.27 Å, 4 In at 3.27 Å
In ×4 at 0.5000 0.5000 0.5000; neighbours 8 In at 3.27 Å
Pb ×4 at 0.0000 0.0000 0.0000; neighbours 8 In at 3.27 Å
Volume 107.5 Å³ per formula unit, formation energy 0.028 eV/atom
Same arrangement of atoms: K3Sr, PbBi3, Hg3Sb

### PbIn2S4
Space group Pnma (No. 62), 28 atoms in the conventional cell
Cell: a = 11.728 Å, b = 3.833 Å, c = 13.594 Å
In ×4 at 0.0724 0.2500 0.3873; neighbours 6 S at 2.53–2.74 Å
In ×4 at 0.5787 0.2500 0.5988; neighbours 6 S at 2.58–2.67 Å
Pb ×4 at 0.7554 0.2500 0.3393; neighbours 8 S at 2.91–3.51 Å
S ×4 at 0.5880 0.2500 0.9274; neighbours 3 In at 2.53–2.74 Å, 2 Pb at 2.91 Å
S ×4 at 0.9642 0.2500 0.2203; neighbours 3 In at 2.58–2.60 Å, 2 Pb at 2.94–3.51 Å
S ×4 at 0.7928 0.2500 0.6649; neighbours 3 In at 2.58–2.67 Å, 2 Pb at 3.10 Å
S ×4 at 0.8754 0.2500 0.9731; neighbours 3 In at 2.58–2.62 Å, 2 Pb at 3.05 Å
Volume 152.8 Å³ per formula unit, formation energy -0.688 eV/atom

### Pb6In10S21
Space group C2/m (No. 12), 74 atoms in the conventional cell
Cell: a = 27.393 Å, b = 3.835 Å, c = 15.649 Å, β = 95.73 °
In ×4 at 0.6877 0.0000 0.9839; neighbours 6 S at 2.53–2.72 Å
In ×4 at 0.5136 0.0000 0.6287; neighbours 6 S at 2.52–2.78 Å
In ×4 at 0.7143 0.5000 0.1919; neighbours 6 S at 2.50–2.84 Å
In ×4 at 0.8998 0.0000 0.5191; neighbours 6 S at 2.58–2.79 Å
In ×4 at 0.7359 0.0000 0.3918; neighbours 6 S at 2.57–2.66 Å
Pb ×4 at 0.5743 0.5000 0.2062; neighbours 8 S at 2.75–3.33 Å
Pb ×4 at 0.6363 0.5000 0.7416; neighbours 8 S at 2.82–3.51 Å
Pb ×4 at 0.5498 0.5000 0.9323; neighbours 8 S at 2.92–3.26 Å
S ×4 at 0.9655 0.5000 0.9062; neighbours 6 Pb at 2.75–3.23 Å
S ×4 at 0.6025 0.0000 0.5956; neighbours 3 In at 2.54–2.62 Å, 2 Pb at 3.06 Å
S ×4 at 0.8281 0.5000 0.7395; neighbours 3 In at 2.54–2.57 Å, 2 Pb at 3.33 Å
S ×4 at 0.7813 0.5000 0.3130; neighbours 3 In at 2.50–2.65 Å, 2 Pb at 3.14 Å
S ×4 at 0.7357 0.5000 0.9012; neighbours 5 In at 2.62–2.84 Å, 1 Pb at 3.51 Å
S ×4 at 0.5785 0.0000 0.3735; neighbours 3 In at 2.52–2.58 Å, 2 Pb at 3.24 Å
S ×4 at 0.6172 0.0000 0.8664; neighbours 1 In at 2.53 Å, 4 Pb at 2.82–2.92 Å
S ×4 at 0.8044 0.0000 0.5248; neighbours 4 In at 2.62–2.66 Å
S ×4 at 0.5266 0.5000 0.7367; neighbours 2 In at 2.56 Å, 3 Pb at 2.99–3.06 Å
S ×2 at 0.0000 0.0000 0.5000; neighbours 6 In at 2.78 Å
S ×4 at 0.8498 0.0000 0.9368; neighbours 3 In at 2.54–2.55 Å, 2 Pb at 3.20–3.26 Å
Volume 817.9 Å³ per formula unit, formation energy -0.676 eV/atom